## Relaxed crystal structures (computed, ±3 kJ/mol per atom)

CaMg6CdO8
Space group P4/mmm (No. 123), 16 atoms in the conventional cell
Cell: a = 4.381 Å, c = 8.682 Å
Ca ×1 at 0.0000 0.0000 0.0000; neighbours 6 O at 2.19–2.30 Å
Mg ×1 at 0.0000 0.0000 0.5000; neighbours 6 O at 2.04–2.19 Å
Mg ×1 at 0.5000 0.5000 0.5000; neighbours 6 O at 2.03–2.19 Å
Mg ×4 at 0.0000 0.5000 0.2629; neighbours 6 O at 2.06–2.28 Å
Cd ×1 at 0.5000 0.5000 0.0000; neighbours 6 O at 2.19–2.32 Å
O ×2 at 0.0000 0.0000 0.2653; neighbours 5 Mg at 2.04–2.19 Å, 1 Ca at 2.30 Å
O ×2 at 0.5000 0.5000 0.2667; neighbours 5 Mg at 2.03–2.19 Å, 1 Cd at 2.32 Å
O ×2 at 0.0000 0.5000 0.0000; neighbours 2 Cd at 2.19 Å, 2 Ca at 2.19 Å, 2 Mg at 2.28 Å
O ×2 at 0.0000 0.5000 0.5000; neighbours 6 Mg at 2.06–2.19 Å
Volume 166.6 Å³ per formula unit, formation energy -4345 kJ/mol

CaCdMn9O10
Space group P1 (No. 1), 21 atoms in the conventional cell
Cell: a = 6.124 Å, b = 6.152 Å, c = 8.572 Å, α = 68.98 °, β = 87.07 °, γ = 63.15 °
Ca ×1 at 0.7510 0.9968 0.5072; neighbours 6 O at 2.26–2.50 Å
Mn ×1 at 0.7036 0.6874 0.3233; neighbours 5 O at 2.03–2.36 Å, 1 Mn at 2.73 Å
Mn ×1 at 0.0535 0.9028 0.0444; neighbours 4 O at 2.08–2.22 Å
Mn ×1 at 0.4859 0.9875 0.9612; neighbours 4 O at 2.01–2.16 Å
Mn ×1 at 0.7879 0.3170 0.6870; neighbours 4 O at 2.02–2.28 Å, 1 Cd at 2.70 Å, 1 Mn at 2.81 Å
Mn ×1 at 0.5835 0.3608 0.1352; neighbours 4 O at 2.08–2.20 Å
Mn ×1 at 0.1344 0.3082 0.2392; neighbours 5 O at 2.11–2.23 Å
Mn ×1 at 0.2511 0.2672 0.5990; neighbours 5 O at 2.08–2.22 Å, 2 Mn at 2.77–2.81 Å
Mn ×1 at 0.2474 0.7341 0.3925; neighbours 5 O at 2.07–2.35 Å, 2 Mn at 2.73–2.77 Å
Mn ×1 at 0.3362 0.6912 0.7570; neighbours 4 O at 2.06–2.19 Å
Cd ×1 at 0.9037 0.5261 0.8782; neighbours 3 O at 2.29–2.53 Å, 1 Mn at 2.70 Å
O ×1 at 0.2334 0.5348 0.0042; neighbours 4 Mn at 2.08–2.23 Å, 1 Cd at 2.37 Å
O ×1 at 0.3879 0.3726 0.3575; neighbours 4 Mn at 2.12–2.20 Å, 1 Ca at 2.34 Å
O ×1 at 0.8478 0.9569 0.2433; neighbours 4 Mn at 2.10–2.35 Å, 1 Ca at 2.38 Å
O ×1 at 0.1149 0.6304 0.6212; neighbours 3 Mn at 2.06–2.08 Å, 1 Ca at 2.26 Å, 1 Cd at 2.53 Å
O ×1 at 0.3048 0.9767 0.1721; neighbours 5 Mn at 2.07–2.36 Å
O ×1 at 0.1821 0.0268 0.8166; neighbours 5 Mn at 2.08–2.28 Å
O ×1 at 0.6215 0.0846 0.7422; neighbours 3 Mn at 2.01–2.22 Å, 1 Ca at 2.28 Å
O ×1 at 0.7521 0.5950 0.1154; neighbours 4 Mn at 2.03–2.21 Å, 1 Cd at 2.29 Å
O ×1 at 0.9524 0.2782 0.4671; neighbours 4 Mn at 2.13–2.19 Å, 1 Ca at 2.47 Å
O ×1 at 0.5377 0.7229 0.5378; neighbours 4 Mn at 2.09–2.19 Å, 1 Ca at 2.50 Å
Volume 266.6 Å³ per formula unit, formation energy -3705 kJ/mol

## Relaxed crystal structures (±5 kJ/mol per atom)

### Ca5CdN4
Space group Pmmn (No. 59), 20 atoms in the conventional cell
Cell: a = 7.569 Å, b = 8.049 Å, c = 5.900 Å
Ca ×8; neighbours 4 N at 2.41–2.66 Å
Ca ×2; neighbours 4 N at 2.33–2.36 Å
Cd ×2; neighbours 4 N at 2.32–2.39 Å
N ×4; neighbours 1 Cd at 2.32 Å, 5 Ca at 2.33–2.66 Å
N ×4; neighbours 5 Ca at 2.36–2.47 Å, 1 Cd at 2.39 Å
Volume 179.7 Å³ per formula unit, formation energy -552 kJ/mol

### Ca2CdN2
Space group I4/mmm (No. 139), 10 atoms in the conventional cell
Cell: a = 3.564 Å, c = 13.467 Å
Ca ×4; neighbours 5 N at 2.40–2.53 Å
Cd ×2; neighbours 2 N at 2.05 Å
N ×4; neighbours 1 Cd at 2.05 Å, 5 Ca at 2.40–2.53 Å
Volume 85.5 Å³ per formula unit, formation energy -281 kJ/mol

### CaCdN4O12
Space group P3_121 (No. 152), 54 atoms in the conventional cell
Cell: a = 7.124 Å, c = 18.384 Å
Ca ×3; neighbours 8 O at 2.39–2.73 Å
Cd ×3; neighbours 8 O at 2.32–2.54 Å
N ×6; neighbours 2 O at 1.22–1.29 Å
N ×6; neighbours 3 O at 1.23–1.29 Å
O ×6; neighbours 1 N at 1.23 Å, 1 Cd at 2.54 Å
O ×6; neighbours 1 N at 1.23 Å, 1 Ca at 2.54 Å
O ×6; neighbours 1 N at 1.22 Å, 1 Cd at 2.40 Å
O ×6; neighbours 1 Ca at 2.73 Å
O ×6; neighbours 1 N at 1.29 Å, 1 Cd at 2.39 Å, 1 Ca at 2.41 Å
O ×6; neighbours 1 N at 1.29 Å, 1 Cd at 2.32 Å, 1 Ca at 2.39 Å
Volume 269.4 Å³ per formula unit, formation energy -689 kJ/mol